Crystal structures (computed, ±5 kJ/mol per atom)

### ScIr2Zn
Space group I-4m2 (No. 119), 8 atoms in the conventional cell
Cell: a = 3.780 Å, c = 8.425 Å
Sc ×2 at 0.0000 0.0000 0.5000; neighbours 8 Ir at 2.67–2.83 Å, 4 Zn at 2.83 Å, 4 Sc at 3.78 Å
Zn ×2 at 0.5000 0.0000 0.7500; neighbours 8 Ir at 2.67–2.83 Å, 4 Sc at 2.83 Å
Ir ×2 at 0.5000 0.5000 0.5000; neighbours 4 Sc at 2.67 Å, 4 Zn at 2.83 Å, 4 Ir at 2.83 Å
Ir ×2 at 0.0000 0.5000 0.7500; neighbours 4 Zn at 2.67 Å, 4 Ir at 2.83 Å, 4 Sc at 2.83 Å
Volume 60.2 Å³ per formula unit, formation energy -176 kJ/mol
Same arrangement of atoms: YPd2Au, WMnRu2, TaOs2In, YPd2Ag

### BiTi8O7
Space group Cmmm (No. 65), 32 atoms in the conventional cell
Cell: a = 7.786 Å, b = 16.820 Å, c = 3.011 Å
Ti ×8 at 0.8158 0.3291 0.5000; neighbours 4 O at 2.04–2.08 Å, 2 Ti at 2.85–2.87 Å
Ti ×4 at 0.1738 0.0000 0.0000; neighbours 4 O at 2.01 Å, 1 Ti at 2.71 Å
Ti ×4 at 0.5000 0.2961 0.0000; neighbours 3 O at 1.98–2.00 Å
Bi ×2 at 0.5000 0.0000 0.5000; neighbours 2 Bi at 3.01 Å
O ×8 at 0.6772 0.3803 0.0000; neighbours 4 Ti at 1.98–2.04 Å
O ×4 at 0.5000 0.1774 0.0000; neighbours 5 Ti at 2.00–2.08 Å
O ×2 at 0.5000 0.5000 0.5000; neighbours 4 Ti at 2.02 Å
Volume 197.1 Å³ per formula unit, formation energy -3749 kJ/mol

### Eu4B4O11F2
Space group C2/c (No. 15), 84 atoms in the conventional cell
Cell: a = 13.610 Å, b = 4.625 Å, c = 13.705 Å, β = 91.08 °
Eu ×8 at 0.0592 0.5203 0.3704; neighbours 9 O at 2.36–2.74 Å, 1 F at 2.44 Å
Eu ×8 at 0.2796 0.0172 0.3706; neighbours 6 O at 2.30–2.45 Å, 3 F at 2.49–2.81 Å
B ×8 at 0.4071 0.4765 0.2860; neighbours 4 O at 1.41–1.56 Å
B ×8 at 0.0953 0.9539 0.5249; neighbours 3 O at 1.36–1.39 Å
O ×8 at 0.4119 0.3679 0.3939; neighbours 2 B at 1.39–1.56 Å, 2 Eu at 2.44–2.59 Å
O ×8 at 0.1735 0.8138 0.2576; neighbours 1 B at 1.45 Å, 3 Eu at 2.30–2.60 Å
O ×8 at 0.0788 0.6645 0.5352; neighbours 1 B at 1.36 Å, 3 Eu at 2.37–2.45 Å
O ×4 at 0.0000 0.8467 0.2500; neighbours 2 B at 1.49 Å, 2 Eu at 2.37 Å
O ×8 at 0.1142 0.0597 0.4344; neighbours 1 B at 1.36 Å, 3 Eu at 2.42–2.74 Å
O ×8 at 0.4011 0.7800 0.2754; neighbours 1 B at 1.41 Å, 3 Eu at 2.36–2.73 Å
F ×8 at 0.2309 0.5248 0.4251; neighbours 4 Eu at 2.44–2.81 Å
Volume 215.6 Å³ per formula unit, formation energy -6704 kJ/mol

### Eu2Ta2O7
Space group Cmcm (No. 63), 44 atoms in the conventional cell
Cell: a = 3.948 Å, b = 27.140 Å, c = 5.665 Å
Eu ×4 at 0.5000 0.7862 0.7500; neighbours 6 O at 2.47–2.54 Å
Eu ×4 at 0.5000 0.9466 0.2500; neighbours 12 O at 2.61–2.84 Å
Ta ×4 at 0.0000 0.8402 0.2500; neighbours 6 O at 1.86–2.13 Å
Ta ×4 at 0.0000 0.9450 0.7500; neighbours 6 O at 1.90–2.06 Å
O ×8 at 0.0000 0.7930 0.4892; neighbours 1 Ta at 1.86 Å, 3 Eu at 2.47–2.54 Å
O ×4 at 0.5000 0.8505 0.2500; neighbours 2 Ta at 1.99 Å, 1 Eu at 2.61 Å
O ×8 at 0.0000 0.9006 0.4907; neighbours 2 Ta at 1.90–2.13 Å, 2 Eu at 2.71 Å
O ×4 at 0.5000 0.9529 0.7500; neighbours 2 Ta at 1.99 Å, 3 Eu at 2.73–2.84 Å
O ×4 at 0.0000 0.0000 0.5000; neighbours 2 Ta at 2.06 Å, 4 Eu at 2.83 Å
Volume 151.7 Å³ per formula unit, formation energy -3546 kJ/mol

### MoRuRhPd
Space group P3m1 (No. 156), 4 atoms in the conventional cell
Cell: a = 2.741 Å, c = 8.769 Å
Mo ×1 at 0.6667 0.3333 0.6230; neighbours 3 Ru at 2.64 Å, 3 Rh at 2.66 Å, 6 Mo at 2.74 Å
Pd ×1 at 0.6667 0.3333 0.1275; neighbours 3 Ru at 2.74 Å, 6 Pd at 2.74 Å, 3 Rh at 2.78 Å
Ru ×1 at 0.0000 0.0000 0.3826; neighbours 3 Mo at 2.64 Å, 3 Pd at 2.74 Å, 6 Ru at 2.74 Å
Rh ×1 at 0.0000 0.0000 0.8670; neighbours 3 Mo at 2.66 Å, 6 Rh at 2.74 Å, 3 Pd at 2.78 Å
Volume 57.1 Å³ per formula unit, formation energy -9 kJ/mol

### Rb4U3As2O16
Space group P2_1/m (No. 11), 50 atoms in the conventional cell
Cell: a = 6.939 Å, b = 17.366 Å, c = 7.051 Å, β = 90.95 °
Rb ×4 at 0.1037 0.1170 0.4604; neighbours 8 O at 2.75–3.49 Å
Rb ×2 at 0.9490 0.7500 0.0419; neighbours 7 O at 2.79–3.10 Å
Rb ×2 at 0.0000 0.0000 0.0000; neighbours 10 O at 2.77–3.59 Å
U ×2 at 0.4205 0.7500 0.7168; neighbours 8 O at 1.82–2.61 Å
U ×4 at 0.4234 0.8567 0.2178; neighbours 7 O at 1.82–2.41 Å
As ×4 at 0.4014 0.9459 0.7144; neighbours 4 O at 1.64–1.71 Å
O ×4 at 0.1916 0.9849 0.6600; neighbours 1 As at 1.64 Å, 3 Rb at 2.75–2.83 Å
O ×4 at 0.5814 0.0077 0.7669; neighbours 1 As at 1.68 Å, 1 U at 2.36 Å, 2 Rb at 3.32–3.49 Å
O ×4 at 0.3734 0.8810 0.8922; neighbours 1 As at 1.70 Å, 2 U at 2.35–2.61 Å, 1 Rb at 3.41 Å
O ×4 at 0.4773 0.8807 0.5511; neighbours 1 As at 1.71 Å, 2 U at 2.41–2.59 Å, 1 Rb at 2.91 Å
O ×2 at 0.6826 0.7500 0.7403; neighbours 1 U at 1.82 Å, 3 Rb at 2.79–3.10 Å
O ×2 at 0.1586 0.7500 0.6897; neighbours 1 U at 1.82 Å, 3 Rb at 2.90–3.11 Å
O ×2 at 0.4342 0.7500 0.4007; neighbours 3 U at 2.23–2.26 Å
O ×2 at 0.3960 0.7500 0.0361; neighbours 3 U at 2.26 Å, 1 Rb at 3.10 Å
O ×4 at 0.6838 0.8565 0.1882; neighbours 1 U at 1.82 Å, 3 Rb at 2.82–3.59 Å
O ×4 at 0.1617 0.8633 0.2407; neighbours 1 U at 1.83 Å, 3 Rb at 2.82–3.12 Å
Volume 424.8 Å³ per formula unit, formation energy -6403 kJ/mol

### Li5Fe5O12
Space group P1 (No. 1), 44 atoms in the conventional cell
Cell: a = 5.017 Å, b = 8.914 Å, c = 9.260 Å, α = 82.73 °, β = 84.48 °, γ = 86.10 °
Li ×1 at 0.2676 0.0886 0.9944; neighbours 5 O at 1.96–2.15 Å
Li ×1 at 0.3928 0.5304 0.2404; neighbours 6 O at 2.04–2.19 Å
Li ×1 at 0.3567 0.8532 0.2671; neighbours 5 O at 1.99–2.13 Å
Li ×1 at 0.5125 0.3321 0.4953; neighbours 6 O at 2.00–2.33 Å
Li ×1 at 0.4609 0.6769 0.5037; neighbours 6 O at 1.98–2.23 Å
Li ×1 at 0.7753 0.5821 0.9947; neighbours 6 O at 1.97–2.44 Å
Li ×1 at 0.7258 0.9136 0.0115; neighbours 6 O at 1.95–2.35 Å
Li ×1 at 0.8988 0.0326 0.2538; neighbours 6 O at 2.01–2.15 Å
Li ×1 at 0.9284 0.3866 0.2275; neighbours 5 O at 1.96–2.09 Å
Li ×1 at 0.9934 0.1762 0.4906; neighbours 6 O at 1.97–2.28 Å
Fe ×1 at 0.9925 0.5188 0.5072; neighbours 6 O at 1.81–2.38 Å
Fe ×1 at 0.1260 0.2915 0.7513; neighbours 6 O at 1.91–2.07 Å
Fe ×1 at 0.0963 0.9669 0.7448; neighbours 6 O at 1.97–2.11 Å
Fe ×1 at 0.2299 0.7412 0.9961; neighbours 6 O at 1.82–2.33 Å
Fe ×1 at 0.3779 0.2080 0.2492; neighbours 6 O at 1.73–2.01 Å
Fe ×1 at 0.5132 0.0102 0.5049; neighbours 6 O at 1.82–2.22 Å
Fe ×1 at 0.5751 0.4667 0.7558; neighbours 6 O at 1.95–2.11 Å
Fe ×1 at 0.7203 0.2450 0.9908; neighbours 6 O at 1.83–2.50 Å
Fe ×1 at 0.6417 0.7929 0.7473; neighbours 6 O at 1.89–2.08 Å
Fe ×1 at 0.8605 0.7116 0.2543; neighbours 6 O at 1.74–1.97 Å
O ×1 at 0.1080 0.2105 0.1454; neighbours 2 Fe at 1.73–2.50 Å, 3 Li at 1.96–2.06 Å
O ×1 at 0.0752 0.5882 0.1184; neighbours 2 Fe at 1.82–1.97 Å, 3 Li at 1.98–2.09 Å
O ×1 at 0.0586 0.8617 0.1372; neighbours 2 Fe at 1.89 Å, 3 Li at 2.00–2.12 Å
O ×1 at 0.1574 0.6634 0.3808; neighbours 2 Fe at 1.81–1.97 Å, 3 Li at 2.00–2.13 Å
O ×1 at 0.2523 0.0376 0.3674; neighbours 2 Fe at 1.87–1.90 Å, 3 Li at 2.00–2.15 Å
O ×1 at 0.2240 0.3434 0.3593; neighbours 2 Fe at 1.77–2.38 Å, 4 Li at 2.00–2.13 Å
O ×1 at 0.2713 0.1400 0.6299; neighbours 3 Fe at 1.93–2.01 Å, 2 Li at 1.97–2.32 Å
O ×1 at 0.2864 0.4712 0.6200; neighbours 3 Fe at 1.88–2.05 Å, 2 Li at 2.02–2.20 Å
O ×1 at 0.3464 0.8502 0.6146; neighbours 3 Fe at 1.84–2.01 Å, 1 Li at 1.98 Å
O ×1 at 0.5894 0.0852 0.1145; neighbours 2 Fe at 1.83–1.95 Å, 3 Li at 1.95–2.10 Å
O ×1 at 0.4279 0.2842 0.8641; neighbours 3 Fe at 1.91–1.95 Å, 1 Li at 2.15 Å
O ×1 at 0.5877 0.3585 0.1371; neighbours 2 Fe at 1.84–1.90 Å, 3 Li at 2.02–2.44 Å
O ×1 at 0.3912 0.9088 0.8931; neighbours 3 Fe at 1.86–2.11 Å, 2 Li at 1.99–2.10 Å
O ×1 at 0.4508 0.6252 0.8804; neighbours 3 Fe at 1.83–2.04 Å, 1 Li at 2.02 Å
O ×1 at 0.5899 0.7190 0.1402; neighbours 2 Fe at 1.79–2.33 Å, 4 Li at 2.02–2.09 Å
O ×1 at 0.6698 0.1634 0.3848; neighbours 2 Fe at 1.82–2.01 Å, 3 Li at 1.99–2.01 Å
O ×1 at 0.7391 0.5344 0.3673; neighbours 2 Fe at 1.88 Å, 4 Li at 2.08–2.33 Å
O ×1 at 0.6956 0.8409 0.3635; neighbours 2 Fe at 1.74–2.22 Å, 3 Li at 1.99–2.16 Å
O ×1 at 0.7586 0.6331 0.6355; neighbours 3 Fe at 1.89–1.96 Å, 1 Li at 2.01 Å
O ×1 at 0.8319 0.3501 0.6081; neighbours 3 Fe at 1.86–2.11 Å, 2 Li at 2.02–2.08 Å
O ×1 at 0.7896 0.9767 0.6259; neighbours 3 Fe at 1.85–2.01 Å, 1 Li at 2.28 Å
O ×1 at 0.8771 0.4085 0.8851; neighbours 3 Fe at 1.83–2.02 Å, 1 Li at 1.97 Å
O ×1 at 0.9471 0.1192 0.8808; neighbours 3 Fe at 1.87–2.03 Å, 2 Li at 1.99–2.35 Å
O ×1 at 0.9324 0.7927 0.8688; neighbours 3 Fe at 1.93–1.99 Å, 2 Li at 1.98–2.23 Å
Volume 204.1 Å³ per formula unit, formation energy -3626 kJ/mol

### NaYO2
Space group C2/c (No. 15), 32 atoms in the conventional cell
Cell: a = 6.603 Å, b = 13.156 Å, c = 5.912 Å, β = 122.96 °
Na ×4 at 0.5000 0.3197 0.7500; neighbours 6 O at 2.38–2.68 Å
Na ×4 at 0.5000 0.5556 0.7500; neighbours 6 O at 2.40–2.70 Å
Y ×4 at 0.0000 0.4327 0.2500; neighbours 6 O at 2.28–2.30 Å
Y ×4 at 0.0000 0.6931 0.2500; neighbours 6 O at 2.28 Å
O ×8 at 0.7932 0.4365 0.7920; neighbours 3 Y at 2.28–2.29 Å, 3 Na at 2.38–2.70 Å
O ×8 at 0.7707 0.6881 0.7906; neighbours 3 Y at 2.28–2.30 Å, 3 Na at 2.40–2.68 Å
Volume 53.9 Å³ per formula unit, formation energy -1219 kJ/mol

---

Crystal structure (±0.03 eV/atom)

KCuB7O13
Space group Pnnm (No. 58), 88 atoms in the conventional cell
Cell: a = 4.737 Å, b = 12.558 Å, c = 15.263 Å
K ×4 at 0.3685 0.7027 0.5000
Cu ×4 at 0.0000 0.5000 0.9007
B ×8 at 0.4152 0.6707 0.8460
B ×8 at 0.2016 0.5644 0.7230
B ×8 at 0.5767 0.6867 0.6937
B ×4 at 0.4270 0.6160 0.0000
O ×4 at 0.0853 0.4644 0.5000
O ×4 at 0.0000 0.5000 0.6878
O ×4 at 0.1626 0.5747 0.0000
O ×8 at 0.3803 0.6120 0.6644
O ×8 at 0.5650 0.6374 0.9233
O ×8 at 0.2274 0.7597 0.8675
O ×8 at 0.2260 0.5793 0.8118
O ×8 at 0.6209 0.6981 0.7805
Volume 227.0 Å³ per formula unit, formation energy -2.437 eV/atom